Crystal structures (computed, from a machine-learned potential, ±5 kJ/mol per atom)

### PmNd
Space group P-6m2 (No. 187), 2 atoms in the conventional cell
Cell: a = 3.616 Å, c = 5.830 Å
Pm ×1 at 0.3333 0.6667 0.0000; neighbours 6 Nd at 3.59 Å, 6 Pm at 3.62 Å
Nd ×1 at 0.6667 0.3333 0.5000; neighbours 6 Pm at 3.59 Å, 6 Nd at 3.62 Å
Volume 66.0 Å³ per formula unit, formation energy 3 kJ/mol
Same arrangement of atoms: USn, TiAl, AuCd, TbSc

### Li2BiP5O15
Space group Cc (No. 9), 92 atoms in the conventional cell
Cell: a = 7.801 Å, b = 11.518 Å, c = 12.648 Å, β = 90.92 °
Li ×4 at 0.0971 0.7470 0.2541; neighbours 4 O at 1.98–2.08 Å
Li ×4 at 0.7516 0.4681 0.3985; neighbours 4 O at 1.88–2.22 Å
Bi ×4 at 0.9963 0.1338 0.2401; neighbours 7 O at 2.22–2.55 Å
P ×4 at 0.1727 0.1807 0.5126; neighbours 4 O at 1.47–1.61 Å
P ×4 at 0.1558 0.5485 0.4264; neighbours 4 O at 1.47–1.61 Å
P ×4 at 0.2059 0.3915 0.1505; neighbours 4 O at 1.48–1.61 Å
P ×4 at 0.9320 0.8560 0.4591; neighbours 4 O at 1.48–1.58 Å
P ×4 at 0.8482 0.4302 0.1895; neighbours 4 O at 1.49–1.57 Å
O ×4 at 0.3592 0.4641 0.1708; neighbours 1 P at 1.48 Å, 1 Bi at 2.39 Å
O ×4 at 0.2101 0.6194 0.3340; neighbours 1 P at 1.49 Å, 1 Li at 1.98 Å, 1 Bi at 2.55 Å
O ×4 at 0.2958 0.4541 0.4532; neighbours 2 P at 1.55–1.57 Å
O ×4 at 0.1775 0.3679 0.0279; neighbours 2 P at 1.59–1.61 Å
O ×4 at 0.1975 0.2794 0.2092; neighbours 1 P at 1.49 Å, 1 Bi at 2.33 Å
O ×4 at 0.0943 0.7413 0.0900; neighbours 1 P at 1.47 Å, 1 Li at 2.08 Å
O ×4 at 0.0168 0.1425 0.0657; neighbours 1 P at 1.49 Å, 1 Bi at 2.22 Å
O ×4 at 0.9874 0.4917 0.4226; neighbours 1 P at 1.47 Å, 1 Li at 1.88 Å
O ×4 at 0.0398 0.4692 0.1765; neighbours 2 P at 1.57–1.61 Å
O ×4 at 0.0502 0.8623 0.3688; neighbours 1 P at 1.48 Å, 2 Li at 2.00–2.02 Å
O ×4 at 0.8217 0.7417 0.4467; neighbours 2 P at 1.58–1.60 Å
O ×4 at 0.8397 0.3132 0.2409; neighbours 1 P at 1.50 Å, 1 Li at 2.05 Å, 1 Bi at 2.40 Å
O ×4 at 0.7775 0.4213 0.0725; neighbours 2 P at 1.57–1.61 Å
O ×4 at 0.7546 0.5248 0.2448; neighbours 1 P at 1.49 Å, 1 Li at 2.05 Å, 1 Bi at 2.37 Å
O ×4 at 0.0755 0.1148 0.4297; neighbours 1 P at 1.49 Å, 1 Li at 2.22 Å, 1 Bi at 2.48 Å
Volume 284.1 Å³ per formula unit, formation energy -5203 kJ/mol

### KO2
Space group P2_1/c (No. 14), 12 atoms in the conventional cell
Cell: a = 4.121 Å, b = 6.365 Å, c = 8.396 Å, β = 100.98 °
K ×4 at 0.2761 0.7635 0.6208; neighbours 8 O at 2.70–2.78 Å
O ×4 at 0.2984 0.1940 0.5942; neighbours 1 O at 1.34 Å, 4 K at 2.70–2.76 Å
O ×4 at 0.8583 0.8412 0.8353; neighbours 1 O at 1.34 Å, 4 K at 2.75–2.78 Å
Volume 54.0 Å³ per formula unit, formation energy -275 kJ/mol